Polymorphs of RbCuO (calculated, machine-learned potential, ±7 meV/atom)

A) P4/mmm, 62.5 Å³ per formula unit, relative energy 97 meV/atom; a = 4.173 Å, c = 3.590 Å
   Rb (0.500, 0.500, 0.000): 4 O at 2.95 Å
   Cu (0.000, 0.000, 0.500): 2 O at 1.79 Å
   O (0.000, 0.000, 0.000): 2 Cu at 1.79 Å, 4 Rb at 2.95 Å
B) I4/mmm, 64.8 Å³ per formula unit, relative energy 0 meV/atom; a = 9.484 Å, c = 5.761 Å
   Rb (0.000, 0.692, 0.000): 4 O at 2.82–2.90 Å
   Cu (0.138, 0.862, 0.500): 2 O at 1.83 Å
   O (0.000, 0.273, 0.500): 2 Cu at 1.83 Å, 4 Rb at 2.82–2.90 Å

---

Polymorphs of RbDyI3

a) Cmcm, 209.1 Å³ per formula unit, energy above the lowest 0 meV/atom; a = 4.628 Å, b = 15.257 Å, c = 11.845 Å
   Rb (0.500, 0.249, 0.250): 8 I at 3.61–3.97 Å
   Dy (0.000, 0.000, 0.000): 6 I at 3.14–3.19 Å
   I (0.000, 0.362, 0.053): 2 Dy at 3.19 Å, 3 Rb at 3.71–3.97 Å
   I (0.000, 0.068, 0.250): 2 Dy at 3.14 Å, 2 Rb at 3.61 Å
b) Pnma, 216.3 Å³ per formula unit, energy above the lowest 11 meV/atom; a = 8.835 Å, b = 11.982 Å, c = 8.173 Å
   Rb (0.408, 0.250, 0.537): 8 I at 3.60–4.15 Å
   Dy (0.000, 0.000, 0.500): 6 I at 3.15–3.17 Å
   I (0.191, 0.054, 0.818): 2 Dy at 3.17 Å, 3 Rb at 3.63–4.15 Å
   I (0.525, 0.250, 0.114): 2 Dy at 3.15 Å, 2 Rb at 3.60 Å

---

Polymorphs of RbDyMo2O8 (±1.9 kcal/mol)

A) C2/c, 158.3 Å³ per formula unit, relative energy 0.0 kcal/mol
   Rb: 12 O at 2.79–3.23 Å
   Dy: 8 O at 2.26–2.62 Å
   Mo: 6 O at 1.74–2.42 Å
   O: 2 Mo at 1.74–2.42 Å, 2 Rb at 2.79 Å
   O: 1 Mo at 1.82 Å, 2 Dy at 2.38–2.62 Å, 1 Rb at 3.15 Å
   O: 2 Mo at 1.96–2.09 Å, 1 Dy at 2.26 Å, 1 Rb at 3.09 Å
   O: 1 Mo at 1.77 Å, 1 Dy at 2.31 Å, 2 Rb at 2.99–3.23 Å
B) Pbcn, 190.9 Å³ per formula unit, relative energy 1.1 kcal/mol
   Rb: 10 O at 2.80–3.67 Å
   Dy: 8 O at 2.28–2.50 Å
   Mo: 6 O at 1.72–2.74 Å
   O: 1 Mo at 1.72 Å, 3 Rb at 2.80–3.67 Å
   O: 1 Mo at 1.76 Å, 1 Dy at 2.30 Å, 1 Rb at 3.59 Å
   O: 2 Mo at 1.84–2.72 Å, 2 Dy at 2.40–2.50 Å
   O: 2 Mo at 1.78–2.74 Å, 1 Dy at 2.28 Å, 1 Rb at 2.95 Å

---

Polymorphs of RbErMo2O8 (±8 kJ/mol)

A) Pbcn, 189.0 Å³ per formula unit, relative energy 2.9 kJ/mol
   Rb: 10 O at 2.80–3.65 Å
   Er: 8 O at 2.26–2.47 Å
   Mo: 6 O at 1.72–2.73 Å
   O: 1 Mo at 1.72 Å, 3 Rb at 2.80–3.65 Å
   O: 1 Mo at 1.76 Å, 1 Er at 2.28 Å, 1 Rb at 3.63 Å
   O: 2 Mo at 1.85–2.70 Å, 2 Er at 2.38–2.47 Å
   O: 2 Mo at 1.78–2.73 Å, 1 Er at 2.26 Å, 1 Rb at 2.94 Å
B) C2/c, 156.5 Å³ per formula unit, relative energy 0.0 kJ/mol
   Rb: 12 O at 2.78–3.22 Å
   Er: 8 O at 2.24–2.61 Å
   Mo: 6 O at 1.74–2.40 Å
   O: 2 Mo at 1.74–2.40 Å, 2 Rb at 2.78 Å
   O: 1 Mo at 1.82 Å, 2 Er at 2.36–2.61 Å, 1 Rb at 3.14 Å
   O: 2 Mo at 1.96–2.09 Å, 1 Er at 2.24 Å, 1 Rb at 3.08 Å
   O: 1 Mo at 1.77 Å, 1 Er at 2.28 Å, 2 Rb at 2.98–3.22 Å